## Relaxed crystal structures (computed, ±1.2 kcal/mol per atom)

### Cr2SbAs
Space group Pmc2_1 (No. 26), 8 atoms in the conventional cell
Cell: a = 3.766 Å, b = 6.456 Å, c = 5.805 Å
Cr ×2 at 0.5000 0.4492 0.4985; neighbours 2 As at 2.50–2.76 Å, 4 Sb at 2.62–2.66 Å, 4 Cr at 2.98–3.25 Å
Cr ×2 at 0.0000 0.0388 0.5103; neighbours 4 As at 2.62 Å, 2 Sb at 2.62–2.65 Å, 4 Cr at 2.95–3.25 Å
Sb ×2 at 0.0000 0.6659 0.7005; neighbours 6 Cr at 2.62–2.66 Å
As ×2 at 0.5000 0.8345 0.2908; neighbours 6 Cr at 2.50–2.76 Å
Volume 70.6 Å³ per formula unit, formation energy -7 kcal/mol

---

### LiMn2P5O16
Space group Pc (No. 7), 48 atoms in the conventional cell
Cell: a = 4.977 Å, b = 6.669 Å, c = 17.992 Å, β = 90.00 °
Li ×2 at 0.2510 0.3716 0.5327; neighbours 5 O at 2.04–2.25 Å
Mn ×2 at 0.7430 0.1776 0.4080; neighbours 6 O at 1.88–2.21 Å
Mn ×2 at 0.2515 0.8225 0.5903; neighbours 6 O at 1.86–2.16 Å
P ×2 at 0.9966 0.2550 0.2494; neighbours 4 O at 1.48–1.58 Å
P ×2 at 0.7361 0.4776 0.1299; neighbours 4 O at 1.49–1.58 Å
P ×2 at 0.7749 0.8803 0.0812; neighbours 4 O at 1.49–1.61 Å
P ×2 at 0.2164 0.1219 0.9198; neighbours 4 O at 1.48–1.60 Å
P ×2 at 0.2731 0.5343 0.8711; neighbours 4 O at 1.49–1.59 Å
O ×2 at 0.9503 0.5919 0.5785; neighbours 1 P at 1.49 Å, 1 Mn at 2.16 Å, 1 Li at 2.25 Å
O ×2 at 0.9239 0.9377 0.4308; neighbours 1 P at 1.52 Å, 1 Mn at 1.88 Å
O ×2 at 0.8527 0.1327 0.3054; neighbours 1 P at 1.48 Å, 1 Mn at 1.95 Å
O ×2 at 0.3303 0.7834 0.4905; neighbours 1 P at 1.53 Å, 1 Mn at 1.86 Å
O ×2 at 0.1980 0.4027 0.2886; neighbours 2 P at 1.57 Å
O ×2 at 0.1514 0.8558 0.6917; neighbours 1 P at 1.49 Å, 1 Mn at 1.90 Å
O ×2 at 0.3864 0.9641 0.8855; neighbours 1 P at 1.48 Å, 1 Mn at 2.05 Å
O ×2 at 0.2189 0.6955 0.3618; neighbours 2 P at 1.56–1.60 Å
O ×2 at 0.5682 0.5717 0.8818; neighbours 1 P at 1.50 Å, 1 Mn at 1.94 Å
O ×2 at 0.6259 0.9454 0.6121; neighbours 1 P at 1.49 Å, 1 Mn at 2.07 Å
O ×2 at 0.7840 0.6007 0.7121; neighbours 2 P at 1.58 Å
O ×2 at 0.0940 0.3741 0.4282; neighbours 1 P at 1.49 Å, 1 Li at 2.04 Å, 1 Mn at 2.21 Å
O ×2 at 0.7625 0.7097 0.1444; neighbours 2 P at 1.58–1.61 Å
O ×2 at 0.6448 0.7818 0.0132; neighbours 1 P at 1.53 Å, 1 Mn at 1.97 Å, 1 Li at 2.24 Å
O ×2 at 0.0756 0.9159 0.0694; neighbours 1 P at 1.53 Å, 1 Mn at 1.99 Å, 1 Li at 2.21 Å
O ×2 at 0.4479 0.4410 0.1096; neighbours 1 P at 1.50 Å, 1 Mn at 2.04 Å, 1 Li at 2.11 Å
Volume 298.6 Å³ per formula unit, formation energy -1334 kcal/mol

---

### CeCo9Ge4
Space group I4/mcm (No. 140), 56 atoms in the conventional cell
Cell: a = 7.865 Å, c = 11.832 Å
Ce ×4 at 0.5000 0.5000 0.2500; neighbours 16 Co at 3.23–3.39 Å, 8 Ge at 3.26 Å
Co ×4 at 0.5000 0.0000 0.0000; neighbours 8 Co at 2.42–2.52 Å, 4 Ge at 2.43 Å
Co ×16 at 0.1991 0.0664 0.0000; neighbours 7 Co at 2.33–3.30 Å, 4 Ge at 2.54–2.60 Å, 2 Ce at 3.39 Å
Co ×16 at 0.6236 0.1236 0.3220; neighbours 4 Ge at 2.35–2.44 Å, 7 Co at 2.52–3.29 Å, 2 Ce at 3.23 Å
Ge ×16 at 0.1724 0.6724 0.3745; neighbours 9 Co at 2.35–2.60 Å, 2 Ce at 3.26 Å
Volume 183.0 Å³ per formula unit, formation energy -100 kcal/mol

---

### ScNb3Si3S3O24
Space group P1 (No. 1), 102 atoms in the conventional cell
Cell: a = 8.736 Å, b = 8.761 Å, c = 22.163 Å, α = 89.24 °, β = 89.40 °, γ = 60.28 °
Sc: neighbours 6 O at 1.93–2.35 Å
Nb: neighbours 6 O at 1.80–2.22 Å
Si: neighbours 4 O at 1.55–1.69 Å
S: neighbours 4 O at 1.43–1.52 Å
O: neighbours 0 to 1 S at 1.43–1.52 Å, 0 to 1 Sc at 1.93–2.35 Å, 0 to 1 Si at 1.55–1.69 Å, 0 to 1 Nb at 1.80–2.22 Å
Volume 491.0 Å³ per formula unit, formation energy -1956 kcal/mol

---

### MgSn
Space group P-6m2 (No. 187), 2 atoms in the conventional cell
Cell: a = 3.415 Å, c = 4.710 Å
Mg ×1 at 0.6667 0.3333 0.5000; neighbours 6 Sn at 3.07 Å, 6 Mg at 3.41 Å
Sn ×1 at 0.3333 0.6667 0.0000; neighbours 6 Mg at 3.07 Å, 6 Sn at 3.41 Å
Volume 47.6 Å³ per formula unit, formation energy -4 kcal/mol

---

### Sm4IrCd
Space group F-43m (No. 216), 96 atoms in the conventional cell
Cell: a = 13.733 Å
Sm ×16 at 0.5985 0.5985 0.4015; neighbours 3 Ir at 2.86 Å, 3 Cd at 3.47 Å, 9 Sm at 3.50–3.82 Å
Sm ×24 at 0.7500 0.2500 0.0591; neighbours 2 Ir at 2.82 Å, 2 Cd at 3.51 Å, 10 Sm at 3.63–3.71 Å
Sm ×24 at 0.5000 0.5000 0.1885; neighbours 2 Cd at 3.33 Å, 2 Ir at 3.49 Å, 10 Sm at 3.50–3.66 Å
Cd ×16 at 0.3291 0.8291 0.6709; neighbours 3 Cd at 3.07 Å, 9 Sm at 3.33–3.51 Å
Ir ×16 at 0.3908 0.3908 0.6092; neighbours 9 Sm at 2.82–3.49 Å
Volume 161.9 Å³ per formula unit, formation energy -64 kcal/mol